## Crystal structures (computed, ±0.03 eV/atom)

Pr2BiO2
Space group I4/mmm (No. 139), 10 atoms in the conventional cell
Cell: a = 3.990 Å, c = 13.548 Å
Pr ×4 at 0.5000 0.5000 0.8374; neighbours 4 O at 2.32 Å
Bi ×2 at 0.0000 0.0000 0.0000
O ×4 at 0.0000 0.5000 0.7500; neighbours 4 Pr at 2.32 Å
Volume 107.8 Å³ per formula unit, formation energy -2.913 eV/atom

PrBiRu2O7
Space group Imma (No. 74), 44 atoms in the conventional cell
Cell: a = 7.243 Å, b = 7.320 Å, c = 10.286 Å
Pr ×4 at 0.0000 0.5000 0.0000; neighbours 8 O at 2.23–2.54 Å
Bi ×4 at 0.2500 0.7500 0.7500; neighbours 8 O at 2.23–2.54 Å
Ru ×4 at 0.7500 0.2500 0.7500; neighbours 6 O at 2.00 Å
Ru ×4 at 0.0000 0.5000 0.5000; neighbours 6 O at 1.99 Å
O ×4 at 0.0000 0.7500 0.8759; neighbours 2 Bi at 2.23 Å, 2 Pr at 2.23 Å
O ×16 at 0.7025 0.4560 0.8736; neighbours 2 Ru at 1.99–2.00 Å, 1 Bi at 2.52 Å, 1 Pr at 2.54 Å
O ×4 at 0.0000 0.7500 0.1680; neighbours 2 Ru at 2.00 Å, 2 Pr at 2.52 Å
O ×4 at 0.5000 0.2500 0.0770; neighbours 2 Ru at 1.99 Å, 2 Bi at 2.54 Å
Volume 136.3 Å³ per formula unit, formation energy -1.709 eV/atom

Sr2PrBiO6
Space group P2_1/c (No. 14), 20 atoms in the conventional cell
Cell: a = 5.927 Å, b = 6.095 Å, c = 10.311 Å, β = 124.81 °
Sr ×4 at 0.2626 0.0481 0.7495; neighbours 8 O at 2.50–3.04 Å
Pr ×2 at 0.0000 0.5000 0.5000; neighbours 6 O at 2.32–2.34 Å
Bi ×2 at 0.5000 0.0000 0.5000; neighbours 6 O at 2.09 Å
O ×4 at 0.6288 0.7175 0.4427; neighbours 1 Bi at 2.10 Å, 1 Pr at 2.34 Å, 3 Sr at 2.52–3.04 Å
O ×4 at 0.7331 0.1912 0.4493; neighbours 1 Bi at 2.09 Å, 1 Pr at 2.32 Å, 3 Sr at 2.53–3.02 Å
O ×4 at 0.1636 0.4595 0.7651; neighbours 1 Bi at 2.09 Å, 1 Pr at 2.33 Å, 2 Sr at 2.50–2.60 Å
Volume 152.9 Å³ per formula unit, formation energy -2.646 eV/atom

SrZnPrBiO6
Space group F-43m (No. 216), 40 atoms in the conventional cell
Cell: a = 8.068 Å
Sr ×4 at 0.7500 0.7500 0.7500; neighbours 12 O at 2.85 Å
Pr ×4 at 0.2500 0.2500 0.2500; neighbours 12 O at 2.85 Å
Zn ×4 at 0.0000 0.5000 0.0000; neighbours 6 O at 2.01 Å
Bi ×4 at 0.0000 0.5000 0.5000; neighbours 6 O at 2.03 Å
O ×24 at 0.7512 0.5000 0.0000; neighbours 1 Zn at 2.01 Å, 1 Bi at 2.03 Å, 2 Pr at 2.85 Å, 2 Sr at 2.85 Å
Volume 131.3 Å³ per formula unit, formation energy -2.163 eV/atom

---

## Polymorphs of PrBi (±0.3 kcal/mol)

A) Fm-3m, 66.3 Å³ per formula unit, energy above the lowest 0.0 kcal/mol
   Pr: 6 Bi at 3.21 Å, 12 Pr at 4.54 Å
   Bi: 6 Pr at 3.21 Å
B) P4/mmm, 59.1 Å³ per formula unit, energy above the lowest 9.9 kcal/mol
   Pr: 8 Bi at 3.40 Å, 6 Pr at 3.46–4.13 Å
   Bi: 8 Pr at 3.40 Å, 2 Bi at 3.46 Å
C) Pm-3m, 60.0 Å³ per formula unit, energy above the lowest 11.2 kcal/mol
   Pr: 8 Bi at 3.39 Å, 6 Pr at 3.91 Å
   Bi: 8 Pr at 3.39 Å

---

## Polymorphs of KSrPrBiO6 (±7 meV/atom)

A) F-43m, 152.2 Å³ per formula unit, energy above the lowest 40 meV/atom; a = 8.475 Å
   K (0.750, 0.750, 0.750): 12 O at 3.00 Å
   Sr (0.750, 0.750, 0.250): 12 O at 3.00 Å
   Pr (0.500, 0.000, 0.000): 6 O at 2.17 Å
   Bi (0.500, 0.500, 0.000): 6 O at 2.07 Å
   O (0.256, 0.500, 0.000): 1 Bi at 2.07 Å, 1 Pr at 2.17 Å, 2 K at 3.00 Å, 2 Sr at 3.00 Å

B) P4_2/nnm, 149.6 Å³ per formula unit, energy above the lowest 0 meV/atom; a = 8.466 Å, c = 8.347 Å; origin choice 2
   K (0.750, 0.750, 0.250): 12 O at 2.82–3.25 Å
   Sr (0.750, 0.250, 0.750): 12 O at 2.55–3.15 Å
   Sr (0.250, 0.750, 0.750): 8 O at 2.71 Å
   Pr (0.000, 0.500, 0.500): 6 O at 2.19 Å
   Bi (0.500, 0.000, 0.000): 6 O at 2.08 Å
   O (0.963, 0.463, 0.757): 1 Bi at 2.08 Å, 1 Pr at 2.19 Å, 1 Sr at 2.55 Å, 2 K at 3.03 Å
   O (0.009, 0.756, 0.537): 1 Bi at 2.09 Å, 1 Pr at 2.19 Å, 2 Sr at 2.71–3.15 Å, 2 K at 2.82–3.25 Å